## Mixtures of solids and their lowest-energy products at 0 K (calculated)

Lu2O3 + Cd: no products of lower energy found

Ho2O3 + Eu2O3: no products of lower energy found

BiI3 + Pm -> Bi + PmI3
Formation energies (kJ/mol): BiI3 -153; Pm 0; Bi 0; PmI3 -601.
ΔE = 1×(0) + 1×(-601) − 1×(-153) − 1×(0) = -448 ± 10 kJ/mol

CoBr2 + WBr6: no products of lower energy found

3 IrSe2 + 4 Cr -> 3 Ir + 2 Cr2Se3
Formation energies (kJ/mol): IrSe2 -112; Cr 0; Ir 0; Cr2Se3 -349.
ΔE = 3×(0) + 2×(-349) − 3×(-112) − 4×(0) = -362 ± 50 kJ/mol

Sb2S3 + Rh2S3: no products of lower energy found

TlCl + MnCl2 -> TlMnCl3
Formation energies (kJ/mol): TlCl -203; MnCl2 -494; TlMnCl3 -717.
ΔE = 1×(-717) − 1×(-203) − 1×(-494) = -20 ± 4 kJ/mol

TcS2 + 2 Ru -> RuS2 + TcRu
Formation energies (kJ/mol): TcS2 -200; Ru 0; RuS2 -203; TcRu -11.
ΔE = 1×(-203) + 1×(-11) − 1×(-200) − 2×(0) = -14 ± 16 kJ/mol

Lu2O3 + Ac: no products of lower energy found
PdCl2 + Au: no products of lower energy found
PmI3 + NdI3: no products of lower energy found

Lu2O3 + B2O3 = 2 LuBO3   −114 ± 16 kJ/mol
3 SnI4 + 4 Ac = 3 Sn + 4 AcI3   −1950 ± 40 kJ/mol
3 Cs2O + 2 Ho = 6 Cs + Ho2O3   −870 ± 20 kJ/mol
PdO + Nb2O5: no products of lower energy found
Pr2O3 + Li2O: no products of lower energy found
TiBr4 + CoBr2: no products of lower energy found
B2O3 + Dy2O3 = 2 DyBO3   −140 ± 16 kJ/mol
GaF3 + Hg: no products of lower energy found
CsBr + ZrBr4: no products of lower energy found
NdBr3 + PdBr2: no products of lower energy found

## Relaxed crystal structures (±0.04 eV/atom)

LuUO3
Space group Pm-3m (No. 221), 5 atoms in the conventional cell
Cell: a = 4.184 Å
Lu ×1 at 0.5000 0.5000 0.5000
U ×1 at 0.0000 0.0000 0.0000
O ×3 at 0.5000 0.5000 0.0000
Volume 73.3 Å³ per formula unit, formation energy −3.039 eV/atom

LuVO2
Space group I4_1/amd (No. 141), 32 atoms in the conventional cell, origin choice 2
Cell: a = 6.016 Å, c = 11.171 Å
Lu ×8 at 0.5000 0.0000 0.0000
V ×8 at 0.0000 0.5000 0.0000
O ×16 at 0.2362 0.2500 0.0475
Volume 50.5 Å³ per formula unit, formation energy −2.516 eV/atom